# Crystal structures (computed, ±5 kJ/mol per atom)

Ho3Co2In4
Space group P-6 (No. 174), 9 atoms in the conventional cell
Cell: a = 7.781 Å, c = 3.568 Å
Ho ×3 at 0.2951 0.0447 0.0000; neighbours 3 Co at 2.79–3.10 Å, 8 In at 3.13–3.38 Å, 6 Ho at 3.57–4.55 Å
In ×1 at 0.6667 0.3333 0.5000; neighbours 3 In at 2.92 Å, 6 Ho at 3.18 Å
In ×3 at 0.0751 0.6637 0.5000; neighbours 3 Co at 2.68–2.95 Å, 3 In at 2.92–3.46 Å, 6 Ho at 3.13–3.38 Å
Co ×1 at 0.0000 0.0000 0.5000; neighbours 6 Ho at 2.79 Å, 3 In at 2.95 Å
Co ×1 at 0.3333 0.6667 0.0000; neighbours 6 In at 2.68 Å, 3 Ho at 3.10 Å
Volume 187.1 Å³ per formula unit, formation energy -434 kJ/mol

MgHo4Co
Space group F-43m (No. 216), 96 atoms in the conventional cell
Cell: a = 13.420 Å
Ho ×16 at 0.1556 0.8444 0.8444; neighbours 3 Co at 2.76 Å, 9 Ho at 3.43–3.63 Å, 3 Mg at 3.47 Å
Ho ×24 at 0.3130 0.5000 0.5000; neighbours 2 Co at 2.73 Å, 2 Mg at 3.48 Å, 10 Ho at 3.55–3.63 Å
Ho ×24 at 0.9379 0.7500 0.7500; neighbours 2 Mg at 3.24 Å, 2 Co at 3.42 Å, 10 Ho at 3.43–3.57 Å
Mg ×16 at 0.9205 0.5795 0.5795; neighbours 3 Mg at 3.02 Å, 9 Ho at 3.24–3.48 Å
Co ×16 at 0.3601 0.6399 0.6399; neighbours 9 Ho at 2.73–3.42 Å
Volume 151.1 Å³ per formula unit, formation energy -85 kJ/mol
Same arrangement of atoms: MgLa4Ru, MgY4Rh, MgY4Ir, Tb4IrCd